Relaxed crystal structures (computed, ±0.05 eV/atom)

AsN9
Space group P2_1/c (No. 14), 40 atoms in the conventional cell
Cell: a = 7.224 Å, b = 11.522 Å, c = 6.937 Å, β = 107.86 °
As ×4 at 0.7121 0.4462 0.3774
N ×4 at 0.8241 0.1997 0.8473
N ×4 at 0.5252 0.8204 0.5199
N ×4 at 0.0242 0.7753 0.0207
N ×4 at 0.7826 0.4763 0.9222
N ×4 at 0.8827 0.7477 0.9047
N ×4 at 0.8923 0.0183 0.1349
N ×4 at 0.5028 0.7767 0.0246
N ×4 at 0.5108 0.3831 0.4731
N ×4 at 0.1700 0.9777 0.7190
Volume 137.4 Å³ per formula unit, formation energy 0.868 eV/atom

Gd2IrAu
Space group Fm-3m (No. 225), 16 atoms in the conventional cell
Cell: a = 7.013 Å
Gd ×8 at 0.7500 0.7500 0.7500
Ir ×4 at 0.5000 0.0000 0.0000
Au ×4 at 0.0000 0.0000 0.0000
Volume 86.2 Å³ per formula unit, formation energy -0.733 eV/atom